# Relaxed crystal structure (computed, ±0.7 kcal/mol per atom)

Li4V3P8O29
Space group P1 (No. 1), 88 atoms in the conventional cell
Cell: a = 9.482 Å, b = 9.523 Å, c = 14.129 Å, α = 89.02 °, β = 88.82 °, γ = 60.22 °
Li: neighbours 3 to 5 O at 1.86–2.47 Å
V: neighbours 6 O at 1.79–2.01 Å
P: neighbours 4 O at 1.45–1.61 Å
O: neighbours 1 to 2 P at 1.45–1.61 Å, 0 to 2 Li at 1.86–2.47 Å, 0 to 1 V at 1.79–2.01 Å
Volume 553.5 Å³ per formula unit, formation energy -2455 kcal/mol


# Relaxed crystal structures (±1.2 kcal/mol per atom)

Li9MnSi2O10
Space group P1 (No. 1), 44 atoms in the conventional cell
Cell: a = 5.249 Å, b = 5.730 Å, c = 14.717 Å, α = 95.51 °, β = 96.96 °, γ = 90.77 °
Li ×1 at 0.9329 0.7743 0.7217; neighbours 4 O at 1.85–2.12 Å
Li ×1 at 0.1820 0.5329 0.6274; neighbours 4 O at 1.89–2.07 Å
Li ×1 at 0.8484 0.5765 0.8674; neighbours 4 O at 1.88–2.01 Å
Li ×1 at 0.5121 0.1392 0.2779; neighbours 4 O at 1.84–2.16 Å
Li ×1 at 0.2540 0.4416 0.9859; neighbours 5 O at 2.00–2.17 Å
Li ×1 at 0.8549 0.2657 0.5360; neighbours 4 O at 1.97–2.07 Å
Li ×1 at 0.7199 0.1824 0.8123; neighbours 4 O at 1.83–2.10 Å
Li ×1 at 0.0316 0.9409 0.2682; neighbours 4 O at 1.83–2.06 Å
Li ×1 at 0.7973 0.9600 0.3963; neighbours 4 O at 1.83–1.93 Å
Li ×1 at 0.1816 0.0423 0.6213; neighbours 4 O at 1.88–2.01 Å
Li ×1 at 0.5726 0.2582 0.6363; neighbours 4 O at 1.94–2.10 Å
Li ×1 at 0.1188 0.7246 0.4711; neighbours 4 O at 1.93–2.07 Å
Li ×1 at 0.6816 0.6248 0.0025; neighbours 3 O at 1.89–1.91 Å
Li ×1 at 0.4678 0.8495 0.7534; neighbours 3 O at 1.86–1.96 Å
Li ×1 at 0.4161 0.7275 0.3666; neighbours 4 O at 2.00–2.10 Å
Li ×1 at 0.4119 0.2938 0.1321; neighbours 4 O at 1.87–2.07 Å
Li ×1 at 0.7893 0.4556 0.3764; neighbours 4 O at 1.90–2.04 Å
Li ×1 at 0.0620 0.3832 0.2445; neighbours 4 O at 1.85–2.09 Å
Mn ×1 at 0.1650 0.8858 0.0997; neighbours 5 O at 1.83–2.25 Å, 1 Mn at 2.79 Å
Mn ×1 at 0.0482 0.9891 0.9181; neighbours 4 O at 1.84–1.99 Å, 1 Mn at 2.79 Å
Si ×1 at 0.3055 0.3833 0.8113; neighbours 4 O at 1.61–1.66 Å
Si ×1 at 0.2990 0.2332 0.4368; neighbours 4 O at 1.63–1.65 Å
Si ×1 at 0.6932 0.6427 0.1958; neighbours 4 O at 1.61–1.65 Å
Si ×1 at 0.6622 0.7554 0.5675; neighbours 4 O at 1.63–1.65 Å
O ×1 at 0.7865 0.5368 0.6214; neighbours 1 Si at 1.65 Å, 4 Li at 1.97–2.07 Å
O ×1 at 0.0185 0.7235 0.9827; neighbours 2 Mn at 1.88–1.94 Å, 3 Li at 1.91–2.05 Å
O ×1 at 0.2267 0.6151 0.7621; neighbours 1 Si at 1.61 Å, 3 Li at 1.86–1.98 Å
O ×1 at 0.6038 0.2193 0.4247; neighbours 1 Si at 1.63 Å, 4 Li at 1.85–2.16 Å
O ×1 at 0.2087 0.1133 0.1966; neighbours 1 Mn at 1.83 Å, 4 Li at 1.83–1.87 Å
O ×1 at 0.5394 0.4348 0.8943; neighbours 1 Si at 1.63 Å, 4 Li at 1.91–2.13 Å
O ×1 at 0.2385 0.2745 0.5431; neighbours 1 Si at 1.63 Å, 4 Li at 1.88–2.10 Å
O ×1 at 0.0605 0.2875 0.8603; neighbours 1 Si at 1.66 Å, 3 Li at 1.91–2.11 Å, 1 Mn at 1.99 Å
O ×1 at 0.3936 0.1786 0.7377; neighbours 1 Si at 1.63 Å, 4 Li at 1.92–2.01 Å
O ×1 at 0.1635 0.9799 0.3924; neighbours 1 Si at 1.65 Å, 4 Li at 1.86–2.02 Å
O ×1 at 0.2604 0.1150 0.0226; neighbours 2 Mn at 1.86–1.92 Å, 2 Li at 1.90–2.00 Å
O ×1 at 0.8164 0.9955 0.6179; neighbours 1 Si at 1.65 Å, 4 Li at 1.93–2.12 Å
O ×1 at 0.6543 0.8473 0.2755; neighbours 1 Si at 1.61 Å, 4 Li at 1.84–2.10 Å
O ×1 at 0.4871 0.6311 0.1024; neighbours 1 Si at 1.64 Å, 3 Li at 1.89–2.17 Å, 1 Mn at 2.25 Å
O ×1 at 0.7222 0.7162 0.4612; neighbours 1 Si at 1.63 Å, 4 Li at 1.83–2.07 Å
O ×1 at 0.9889 0.6750 0.1714; neighbours 1 Si at 1.65 Å, 1 Mn at 1.97 Å, 2 Li at 1.98–2.09 Å
O ×1 at 0.7917 0.8759 0.8278; neighbours 4 Li at 1.83–1.90 Å, 1 Mn at 1.84 Å
O ×1 at 0.3600 0.7767 0.5810; neighbours 1 Si at 1.63 Å, 3 Li at 1.88–1.93 Å
O ×1 at 0.6844 0.3922 0.2382; neighbours 1 Si at 1.62 Å, 4 Li at 1.88–2.04 Å
O ×1 at 0.1731 0.4483 0.3803; neighbours 1 Si at 1.65 Å, 4 Li at 2.01–2.07 Å
Volume 218.6 Å³ per formula unit, formation energy -1274 kcal/mol

MoFeNi
Space group F-43m (No. 216), 12 atoms in the conventional cell
Cell: a = 5.561 Å
Fe ×4 at 0.7500 0.7500 0.2500; neighbours 4 Mo at 2.41 Å, 4 Ni at 2.41 Å
Ni ×4 at 0.5000 0.5000 0.0000; neighbours 4 Fe at 2.41 Å, 6 Mo at 2.78 Å
Mo ×4 at 0.0000 0.0000 0.5000; neighbours 4 Fe at 2.41 Å, 6 Ni at 2.78 Å
Volume 43.0 Å³ per formula unit, formation energy 47 kcal/mol

GdS2
Space group P4/nmm (No. 129), 6 atoms in the conventional cell, origin choice 2
Cell: a = 3.866 Å, c = 7.930 Å
Gd ×2 at 0.7500 0.7500 0.7258; neighbours 9 S at 2.83–2.91 Å
S ×2 at 0.7500 0.2500 0.0000; neighbours 4 Gd at 2.91 Å
S ×2 at 0.7500 0.7500 0.3669; neighbours 5 Gd at 2.83–2.85 Å
Volume 59.2 Å³ per formula unit, formation energy -135 kcal/mol

TmLu3
Space group P6_3/mmc (No. 194), 8 atoms in the conventional cell
Cell: a = 7.022 Å, c = 5.524 Å
Tm ×2 at 0.3333 0.6667 0.7500; neighbours 12 Lu at 3.43–3.51 Å
Lu ×6 at 0.1663 0.3326 0.2500; neighbours 8 Lu at 3.42–3.52 Å, 4 Tm at 3.43–3.51 Å
Volume 117.9 Å³ per formula unit, formation energy 0 kcal/mol

Cs2Te
Space group Pnma (No. 62), 12 atoms in the conventional cell
Cell: a = 9.180 Å, b = 5.713 Å, c = 11.421 Å
Cs ×4 at 0.4650 0.7500 0.1789; neighbours 5 Te at 3.87–4.22 Å, 12 Cs at 4.25–5.71 Å
Cs ×4 at 0.8500 0.7500 0.9293; neighbours 4 Te at 3.68–3.77 Å, 10 Cs at 4.25–5.71 Å
Te ×4 at 0.2433 0.2500 0.3839; neighbours 9 Cs at 3.68–4.22 Å
Volume 149.8 Å³ per formula unit, formation energy -85 kcal/mol

Cs3AlO3
Space group P2_1/c (No. 14), 28 atoms in the conventional cell
Cell: a = 7.853 Å, b = 12.523 Å, c = 7.176 Å, β = 115.39 °
Cs ×4 at 0.0659 0.3048 0.8674; neighbours 7 O at 2.94–3.59 Å
Cs ×4 at 0.4826 0.6560 0.5666; neighbours 6 O at 2.78–3.76 Å
Cs ×4 at 0.7227 0.4381 0.0109; neighbours 5 O at 2.88–3.15 Å
Al ×4 at 0.8582 0.5458 0.5125; neighbours 4 O at 1.74–1.83 Å
O ×4 at 0.3270 0.1061 0.1987; neighbours 1 Al at 1.76 Å, 7 Cs at 2.95–3.76 Å
O ×4 at 0.0899 0.5899 0.5382; neighbours 2 Al at 1.82 Å, 4 Cs at 2.94–3.15 Å
O ×4 at 0.8350 0.9400 0.2424; neighbours 1 Al at 1.74 Å, 7 Cs at 2.78–3.70 Å
Volume 159.4 Å³ per formula unit, formation energy -356 kcal/mol

Dy2FeGe4
Space group Amm2 (No. 38), 14 atoms in the conventional cell
Cell: a = 4.083 Å, b = 4.163 Å, c = 15.536 Å
Dy ×2 at 0.0000 0.0000 0.9012; neighbours 10 Ge at 2.95–3.10 Å, 1 Fe at 3.17 Å, 6 Dy at 3.80–4.16 Å
Dy ×2 at 0.5000 0.5000 0.6076; neighbours 10 Ge at 3.05–3.33 Å, 4 Fe at 3.23 Å, 6 Dy at 3.80–4.16 Å
Fe ×2 at 0.0000 0.0000 0.6973; neighbours 5 Ge at 2.29–2.32 Å, 5 Dy at 3.17–3.23 Å
Ge ×2 at 0.0000 0.0000 0.5493; neighbours 1 Fe at 2.30 Å, 2 Ge at 2.65 Å, 6 Dy at 3.05–3.10 Å
Ge ×2 at 0.5000 0.5000 0.9407; neighbours 2 Ge at 2.65 Å, 6 Dy at 2.98–3.33 Å
Ge ×2 at 0.0000 0.5000 0.7639; neighbours 2 Fe at 2.32 Å, 4 Dy at 2.98–3.17 Å
Ge ×2 at 0.5000 0.0000 0.7639; neighbours 2 Fe at 2.29 Å, 4 Dy at 2.95–3.20 Å
Volume 132.0 Å³ per formula unit, formation energy -104 kcal/mol

Ba2Hg
Space group I4/mmm (No. 139), 6 atoms in the conventional cell
Cell: a = 4.167 Å, c = 14.990 Å
Ba ×4 at 0.5000 0.5000 0.8700; neighbours 4 Hg at 3.53 Å, 9 Ba at 3.90–4.65 Å
Hg ×2 at 0.0000 0.0000 0.0000; neighbours 8 Ba at 3.53 Å
Volume 130.1 Å³ per formula unit, formation energy -29 kcal/mol